## Relaxed crystal structures (computed, machine-learned potential, ±6 kJ/mol per atom)

### TbH3
Space group P-3c1 (No. 165), 24 atoms in the conventional cell
Cell: a = 6.325 Å, c = 6.555 Å
Tb ×6 at 0.0000 0.6637 0.7500
H ×12 at 0.6772 0.6506 0.5922
H ×4 at 0.3333 0.6667 0.6877
H ×2 at 0.0000 0.0000 0.7500
Volume 37.9 Å³ per formula unit, formation energy -256 kJ/mol

### TbH3
Space group Fm-3m (No. 225), 16 atoms in the conventional cell
Cell: a = 5.141 Å
Tb ×4 at 0.0000 0.0000 0.5000
H ×4 at 0.0000 0.0000 0.0000
H ×8 at 0.7500 0.2500 0.7500
Volume 34.0 Å³ per formula unit, formation energy -234 kJ/mol

### Tc3H
Space group I4mm (No. 107), 8 atoms in the conventional cell
Cell: a = 4.184 Å, c = 5.913 Å
Tc ×4 at 0.5000 0.0000 0.7037
Tc ×2 at 0.0000 0.0000 0.4525
H ×2 at 0.5000 0.5000 0.6403
Volume 51.8 Å³ per formula unit, formation energy 219 kJ/mol

### Th4H15
Space group I-43d (No. 220), 76 atoms in the conventional cell
Cell: a = 9.039 Å
Th ×16 at 0.4582 0.4582 0.4582
H ×48 at 0.3436 0.0297 0.6234
H ×12 at 0.0000 0.2500 0.3750
Volume 184.6 Å³ per formula unit, formation energy -947 kJ/mol

### ThH3
Space group I4/mmm (No. 139), 8 atoms in the conventional cell
Cell: a = 3.503 Å, c = 6.500 Å
Th ×2 at 0.0000 0.0000 0.0000
H ×4 at 0.0000 0.5000 0.2500
H ×2 at 0.5000 0.5000 0.0000
Volume 39.9 Å³ per formula unit, formation energy -174 kJ/mol

### ThTi2H6
Space group P1 (No. 1), 36 atoms in the conventional cell
Cell: a = 6.131 Å, b = 6.154 Å, c = 9.750 Å, α = 89.29 °, β = 89.40 °, γ = 60.29 °
Th ×1 at 0.6632 0.6684 0.4482
Th ×1 at 0.3268 0.3344 0.9401
Th ×1 at 0.3240 0.3415 0.5584
Th ×1 at 0.6635 0.6674 0.0638
Ti ×1 at 0.8332 0.3341 0.7519
Ti ×1 at 0.6568 0.1704 0.2491
Ti ×1 at 0.1638 0.1608 0.2486
Ti ×1 at 0.8222 0.8421 0.7572
Ti ×1 at 0.3349 0.8272 0.7531
Ti ×1 at 0.1613 0.6607 0.2511
Ti ×1 at 0.9912 0.0045 0.4991
Ti ×1 at 0.9984 0.9962 0.0009
H ×1 at 0.2740 0.7533 0.5741
H ×1 at 0.9774 0.2830 0.5716
H ×1 at 0.7469 0.1234 0.6421
H ×1 at 0.2471 0.8692 0.1391
H ×1 at 0.0125 0.7191 0.4344
H ×1 at 0.8708 0.2483 0.1368
H ×1 at 0.8684 0.8728 0.1466
H ×1 at 0.1223 0.7466 0.8585
H ×1 at 0.7448 0.1307 0.8657
H ×1 at 0.2457 0.8755 0.3599
H ×1 at 0.8629 0.2508 0.3588
H ×1 at 0.1264 0.1236 0.8568
H ×1 at 0.4596 0.0781 0.3651
H ×1 at 0.9098 0.5442 0.8684
H ×1 at 0.5429 0.5416 0.8701
H ×1 at 0.4551 0.4608 0.3604
H ×1 at 0.0784 0.4376 0.3558
H ×1 at 0.5295 0.9283 0.6400
H ×1 at 0.9148 0.5674 0.6488
H ×1 at 0.5343 0.9173 0.8685
H ×1 at 0.5511 0.5266 0.6503
H ×1 at 0.4509 0.4572 0.1352
H ×1 at 0.4542 0.0823 0.1359
H ×1 at 0.0808 0.4547 0.1357
Volume 79.9 Å³ per formula unit, formation energy -425 kJ/mol